# RbMg14Zn polymorphs (calculated, ±10 kJ/mol)

A) Amm2, 389.4 Å³ per formula unit, relative energy 0.0 kJ/mol; a = 10.568 Å, b = 6.437 Å, c = 11.449 Å
   Rb: 2 Zn at 3.25 Å, 14 Mg at 3.25–4.35 Å
   Mg: 8 to 12 Mg at 3.07–3.45 Å, 0 to 1 Zn at 2.93–3.28 Å, 0 to 2 Rb at 3.25–4.35 Å
   Zn: 8 Mg at 2.93–3.28 Å, 2 Rb at 3.25 Å

B) P-6m2, 388.7 Å³ per formula unit, relative energy 15.0 kJ/mol; a = 6.509 Å, c = 10.593 Å
   Rb: 12 Mg at 3.26–3.45 Å
   Mg: 10 to 12 Mg at 3.07–3.43 Å, 0 to 2 Zn at 3.06–3.26 Å, 0 to 2 Rb at 3.26–3.45 Å
   Zn: 12 Mg at 3.06–3.26 Å

---

# RbMg14Zr polymorphs (±7 meV/atom)

1) Amm2, 392.3 Å³ per formula unit, relative energy 38 meV/atom; a = 10.460 Å, b = 6.703 Å, c = 11.192 Å
   Rb: 10 Mg at 3.22–3.38 Å, 2 Zr at 3.36 Å
   Mg: 8 to 12 Mg at 3.09–3.49 Å, 0 to 2 Zr at 3.13–3.40 Å, 0 to 2 Rb at 3.22–3.38 Å
   Zr: 10 Mg at 3.13–3.40 Å, 2 Rb at 3.36 Å
2) P-6m2, 393.3 Å³ per formula unit, relative energy 0 meV/atom; a = 6.596 Å, c = 10.441 Å
   Rb: 12 Mg at 3.30–3.39 Å
   Mg: 10 to 12 Mg at 3.08–3.41 Å, 0 to 2 Zr at 3.11–3.30 Å, 0 to 2 Rb at 3.30–3.39 Å
   Zr: 12 Mg at 3.11–3.30 Å

---

# RbMg30BO31 polymorphs (±40 kJ/mol)

A) Pmm2, 613.9 Å³ per formula unit, energy above the lowest 271.2 kJ/mol; a = 8.444 Å, b = 8.542 Å, c = 8.512 Å
   Rb: 14 O at 2.34–3.69 Å
   Mg: 3 to 6 O at 1.85–2.31 Å
   B: 3 O at 1.46 Å
   O: 4 to 6 Mg at 1.85–2.31 Å, 0 to 1 Rb at 2.34–3.69 Å, 0 to 1 B at 1.46 Å
B) Pmm2, 608.1 Å³ per formula unit, energy above the lowest 31.3 kJ/mol; a = 8.229 Å, b = 8.644 Å, c = 8.549 Å
   Rb: 14 O at 2.36–3.69 Å
   Mg: 5 to 6 O at 1.90–2.54 Å
   B: 2 O at 1.42 Å
   O: 4 to 6 Mg at 1.90–2.54 Å, 0 to 1 Rb at 2.36–3.69 Å, 0 to 1 B at 1.42 Å
C) Pmm2, 608.1 Å³ per formula unit, energy above the lowest 0.0 kJ/mol; a = 8.292 Å, b = 8.668 Å, c = 8.461 Å
   Rb: 13 O at 2.40–3.74 Å
   Mg: 5 to 6 O at 1.93–2.38 Å
   B: 3 O at 1.43–1.45 Å
   O: 4 to 6 Mg at 1.93–2.38 Å, 0 to 1 Rb at 2.40–3.74 Å, 0 to 1 B at 1.43–1.45 Å